# Polymorphs of Ca3Mn2Si3O12 (computed, machine-learned potential, ±7 meV/atom)

a) I4_1/acd, 216.6 Å³ per formula unit, relative energy 4 meV/atom; a = 11.852 Å, c = 12.334 Å
   Ca: 8 O at 2.31–2.56 Å
   Mn: 6 O at 1.95–2.12 Å
   Si: 4 O at 1.62–1.66 Å
   O: 1 Si at 1.62–1.66 Å, 1 Mn at 1.95–2.12 Å, 2 Ca at 2.31–2.56 Å

b) I4_1/a, 216.7 Å³ per formula unit, relative energy 0 meV/atom; a = 11.994 Å, c = 12.048 Å
   Ca: 8 O at 2.31–2.56 Å
   Mn: 6 O at 1.91–2.14 Å
   Si: 4 O at 1.62–1.66 Å
   O: 1 Si at 1.62–1.66 Å, 1 Mn at 1.91–2.14 Å, 2 Ca at 2.31–2.56 Å

* * *

# Polymorphs of Ca3MnO4 (±1.2 kcal/mol)

A) Cmmm, 103.5 Å³ per formula unit, relative energy 0.7 kcal/mol
   Ca: 6 O at 2.38 Å
   Ca: 6 O at 2.35 Å
   Mn: 6 O at 2.31 Å
   O: 1 Mn at 2.31 Å, 5 Ca at 2.35–2.38 Å
   O: 2 Mn at 2.31 Å, 4 Ca at 2.35–2.39 Å

B) C2/m, 103.5 Å³ per formula unit, relative energy 0.0 kcal/mol
   Ca: 6 O at 2.35 Å
   Ca: 6 O at 2.33–2.41 Å
   Mn: 6 O at 2.29–2.32 Å
   O: 2 Mn at 2.29 Å, 4 Ca at 2.33–2.40 Å
   O: 1 Mn at 2.32 Å, 5 Ca at 2.34–2.41 Å

* * *

# Polymorphs of Ca3MnS2O17 (±7 meV/atom)

1) P1, 345.1 Å³ per formula unit, energy above the lowest 115 meV/atom; a = 8.636 Å, b = 9.140 Å, c = 9.426 Å, α = 100.3 °, β = 90.3 °, γ = 109.1 °
   Ca: 6 to 8 O at 2.22–3.09 Å
   Mn: 4 O at 1.59–1.62 Å
   S: 4 O at 1.46–1.49 Å
   O: 0 to 1 S at 1.46–1.49 Å, 0 to 3 Ca at 2.22–3.09 Å, 0 to 1 O at 1.20 Å, 0 to 1 Mn at 1.59–1.62 Å
2) P1, 346.9 Å³ per formula unit, energy above the lowest 0 meV/atom; a = 7.719 Å, b = 9.381 Å, c = 10.301 Å, α = 85.0 °, β = 69.0 °, γ = 89.3 °
   Ca: 7 to 8 O at 2.22–3.14 Å
   Mn: 4 O at 1.59–1.63 Å
   S: 4 O at 1.45–1.50 Å
   O: 0 to 1 S at 1.45–1.50 Å, 0 to 3 Ca at 2.22–3.14 Å, 0 to 1 O at 1.21 Å, 0 to 1 Mn at 1.59–1.63 Å

* * *

# Polymorphs of Ca3Nb4O12F2 (±3 kcal/mol)

a) P1, 281.7 Å³ per formula unit, energy above the lowest 0.0 kcal/mol
   Ca: 2 F at 2.21 Å, 6 O at 2.43–2.78 Å
   Nb: 6 O at 1.86–2.12 Å
   O: 2 Nb at 1.86–2.12 Å, 1 to 2 Ca at 2.43–2.78 Å
   F: 3 Ca at 2.21 Å
b) C2, 282.2 Å³ per formula unit, energy above the lowest 6.4 kcal/mol
   Ca: 2 F at 2.20 Å, 6 O at 2.54–2.73 Å
   Nb: 6 O at 1.85–2.14 Å
   O: 2 Nb at 1.85–2.14 Å, 1 to 2 Ca at 2.54–2.73 Å
   F: 3 Ca at 2.20 Å

* * *

# Polymorphs of Ca3Ni2W2O12 (±12 kJ/mol)

1) P2, 275.0 Å³ per formula unit, relative energy 266.3 kJ/mol; a = 5.061 Å, b = 9.808 Å, c = 5.539 Å, β = 90.5 °
   Ca: 6 O at 2.24–2.53 Å
   Ni: 6 O at 1.90–2.19 Å, 2 W at 2.53 Å
   W: 6 O at 1.86–2.08 Å, 2 Ni at 2.53 Å
   O: 1 W at 1.86–2.08 Å, 1 Ni at 1.90–2.19 Å, 1 to 2 Ca at 2.24–2.53 Å
2) P1, 214.5 Å³ per formula unit, relative energy 0.0 kJ/mol; a = 5.345 Å, b = 5.401 Å, c = 7.442 Å, α = 89.4 °, β = 89.7 °, γ = 86.7 °
   Ca: 10 to 11 O at 2.31–3.14 Å
   Ni: 6 O at 1.86–2.10 Å
   W: 6 O at 1.82–2.05 Å
   O: 1 W at 1.82–2.05 Å, 1 Ni at 1.86–2.10 Å, 2 to 4 Ca at 2.31–3.14 Å

* * *

# Polymorphs of Ca3Os2N4 (±6 kJ/mol)

A) Cc, 128.4 Å³ per formula unit, energy above the lowest 45.5 kJ/mol; a = 10.660 Å, b = 9.167 Å, c = 5.265 Å, β = 93.7 °
   Ca: 5 to 6 N at 2.31–2.89 Å
   Os: 3 to 4 N at 1.91–2.10 Å, 1 Os at 2.68 Å
   N: 1 to 2 Os at 1.91–2.10 Å, 4 to 5 Ca at 2.31–2.89 Å

B) Pnna, 129.2 Å³ per formula unit, energy above the lowest 0.0 kJ/mol; a = 6.064 Å, b = 9.976 Å, c = 8.540 Å
   Ca: 5 to 6 N at 2.35–2.78 Å
   Os: 4 N at 2.01–2.08 Å, 2 Os at 2.52 Å
   N: 2 Os at 2.01–2.08 Å, 4 Ca at 2.35–2.78 Å